Relaxed crystal structures (computed, from a machine-learned potential, ±3 kJ/mol per atom)

### KGaTe2
Space group C2/c (No. 15), 64 atoms in the conventional cell
Cell: a = 11.715 Å, b = 11.721 Å, c = 16.419 Å, β = 100.23 °
K ×8 at 0.7830 0.5627 0.3829
K ×8 at 0.9654 0.8136 0.1087
Ga ×8 at 0.1460 0.4366 0.3373
Ga ×8 at 0.1018 0.1886 0.1617
Te ×8 at 0.0473 0.3132 0.4374
Te ×8 at 0.2622 0.3125 0.2495
Te ×8 at 0.7034 0.5616 0.0637
Te ×4 at 0.0000 0.0507 0.2500
Te ×4 at 0.0000 0.5752 0.2500
Volume 138.7 Å³ per formula unit, formation energy -319 kJ/mol

---

### KGaTe2
Space group I-42d (No. 122), 16 atoms in the conventional cell
Cell: a = 7.815 Å, c = 9.076 Å
K ×4 at 0.5000 0.5000 0.5000
Ga ×4 at 0.0000 0.0000 0.5000
Te ×8 at 0.2500 0.1676 0.3750
Volume 138.6 Å³ per formula unit, formation energy -303 kJ/mol

---

### K3GaTe3
Space group P2_1/c (No. 14), 28 atoms in the conventional cell
Cell: a = 8.542 Å, b = 13.527 Å, c = 11.110 Å, β = 127.37 °
K ×4 at 0.6667 0.9015 0.3982
K ×4 at 0.8743 0.1862 0.5851
K ×4 at 0.6403 0.6116 0.4753
Ga ×4 at 0.9355 0.9335 0.8339
Te ×4 at 0.8330 0.3898 0.3680
Te ×4 at 0.6438 0.6906 0.1837
Te ×4 at 0.1364 0.5590 0.2305
Volume 255.1 Å³ per formula unit, formation energy -692 kJ/mol